# Relaxed crystal structures (computed, ±4 kJ/mol per atom)

Sn5C6N2S9O2
Space group P-4n2 (No. 118), 96 atoms in the conventional cell
Cell: a = 13.481 Å, c = 13.716 Å
Sn ×8 at 0.8546 0.8910 0.9989; neighbours 2 O at 2.07 Å, 4 S at 2.42–2.64 Å
Sn ×4 at 0.0000 0.0000 0.1886; neighbours 2 O at 2.12 Å, 4 S at 2.47–2.64 Å
Sn ×8 at 0.9335 0.7455 0.1888; neighbours 4 S at 2.37–2.59 Å, 1 O at 2.50 Å
C ×8 at 0.6067 0.8914 0.5460; neighbours 1 C at 1.21 Å, 1 S at 1.68 Å
C ×8 at 0.6220 0.9574 0.4881; neighbours 1 C at 1.21 Å, 1 N at 1.31 Å
C ×8 at 0.6644 0.0951 0.3746; neighbours 1 N at 1.18 Å
S ×8 at 0.7920 0.7478 0.0853; neighbours 2 Sn at 2.38–2.42 Å
S ×4 at 0.9202 0.5798 0.2500; neighbours 2 Sn at 2.39 Å
S ×8 at 0.0244 0.1346 0.3079; neighbours 2 Sn at 2.37–2.47 Å
S ×8 at 0.8166 0.0274 0.1258; neighbours 3 Sn at 2.54–2.64 Å
S ×8 at 0.8907 0.2959 0.1244; neighbours 1 C at 1.68 Å, 2 Sn at 2.59–2.64 Å
N ×8 at 0.6408 0.0295 0.4271; neighbours 2 C at 1.18–1.31 Å
O ×8 at 0.1130 0.9834 0.9179; neighbours 4 Sn at 2.07–2.50 Å
Volume 623.2 Å³ per formula unit, formation energy 97 kJ/mol

SrC2N2S2O3
Space group P2_1/c (No. 14), 40 atoms in the conventional cell
Cell: a = 7.259 Å, b = 5.771 Å, c = 17.291 Å, β = 113.11 °
Sr ×4 at 0.0969 0.2375 0.9459; neighbours 3 O at 2.50–2.55 Å, 4 N at 2.61–2.80 Å
C ×4 at 0.7275 0.8853 0.8234; neighbours 1 N at 1.17 Å, 1 S at 1.64 Å
C ×4 at 0.3674 0.7004 0.0194; neighbours 1 N at 1.19 Å, 1 O at 1.20 Å
S ×4 at 0.2440 0.9436 0.7803; neighbours 2 O at 1.45 Å
S ×4 at 0.6336 0.8665 0.7204; neighbours 1 C at 1.64 Å
N ×4 at 0.1981 0.6539 0.0064; neighbours 1 C at 1.19 Å, 2 Sr at 2.61–2.65 Å
N ×4 at 0.7962 0.9001 0.8970; neighbours 1 C at 1.17 Å, 2 Sr at 2.64–2.80 Å
O ×4 at 0.8593 0.4726 0.6635; neighbours 1 S at 1.45 Å, 1 Sr at 2.55 Å
O ×4 at 0.5387 0.7480 0.0327; neighbours 1 C at 1.20 Å, 1 Sr at 2.52 Å
O ×4 at 0.8914 0.4205 0.8073; neighbours 1 S at 1.45 Å, 1 Sr at 2.50 Å
Volume 166.5 Å³ per formula unit, formation energy -945 kJ/mol

UC3N2SO8
Space group P1 (No. 1), 30 atoms in the conventional cell
Cell: a = 7.276 Å, b = 8.142 Å, c = 11.275 Å, α = 73.15 °, β = 82.85 °, γ = 64.71 °
U ×1 at 0.3565 0.3242 0.7564; neighbours 6 O at 1.77–2.40 Å, 1 N at 2.55 Å
U ×1 at 0.6429 0.6810 0.2433; neighbours 6 O at 1.77–2.40 Å, 1 N at 2.55 Å
C ×1 at 0.6026 0.9568 0.9697; neighbours 2 O at 1.25 Å, 1 C at 1.53 Å
C ×1 at 0.3968 0.0488 0.0304; neighbours 2 O at 1.25 Å, 1 C at 1.53 Å
C ×1 at 0.6080 0.4251 0.5138; neighbours 2 O at 1.25 Å, 1 C at 1.54 Å
C ×1 at 0.3917 0.5805 0.4860; neighbours 2 O at 1.25 Å, 1 C at 1.54 Å
C ×1 at 0.8021 0.6146 0.7616; neighbours 1 N at 1.17 Å, 1 S at 1.64 Å
C ×1 at 0.1970 0.3903 0.2371; neighbours 1 N at 1.17 Å, 1 S at 1.64 Å
S ×1 at 0.5581 0.7494 0.7442; neighbours 1 C at 1.64 Å
S ×1 at 0.4413 0.2561 0.2546; neighbours 1 C at 1.64 Å
N ×1 at 0.9764 0.5210 0.7732; neighbours 1 C at 1.17 Å, 1 U at 2.55 Å
N ×1 at 0.0226 0.4837 0.2258; neighbours 1 C at 1.17 Å, 1 U at 2.55 Å
N ×1 at 0.0685 0.8758 0.7673
N ×1 at 0.9302 0.1325 0.2257
O ×1 at 0.4267 0.4679 0.8175; neighbours 1 U at 1.78 Å
O ×1 at 0.5706 0.5380 0.1828; neighbours 1 U at 1.78 Å
O ×1 at 0.2877 0.1810 0.6955; neighbours 1 U at 1.77 Å
O ×1 at 0.7130 0.8242 0.3034; neighbours 1 U at 1.77 Å
O ×1 at 0.9615 0.0454 0.9864; neighbours 1 O at 1.21 Å
O ×1 at 0.0872 0.8882 0.0282; neighbours 1 O at 1.21 Å
O ×1 at 0.9092 0.9761 0.5017; neighbours 1 O at 1.21 Å
O ×1 at 0.0514 0.0172 0.4959; neighbours 1 O at 1.21 Å
O ×1 at 0.6249 0.0408 0.8604; neighbours 1 C at 1.25 Å, 1 U at 2.38 Å
O ×1 at 0.3753 0.9660 0.1401; neighbours 1 C at 1.25 Å, 1 U at 2.38 Å
O ×1 at 0.6321 0.3035 0.6152; neighbours 1 C at 1.25 Å, 1 U at 2.38 Å
O ×1 at 0.3677 0.7025 0.3847; neighbours 1 C at 1.25 Å, 1 U at 2.38 Å
O ×1 at 0.2701 0.1974 0.9648; neighbours 1 C at 1.25 Å, 1 U at 2.40 Å
O ×1 at 0.7283 0.8067 0.0346; neighbours 1 C at 1.25 Å, 1 U at 2.40 Å
O ×1 at 0.2608 0.5699 0.5673; neighbours 1 C at 1.25 Å, 1 U at 2.40 Å
O ×1 at 0.7388 0.4353 0.4323; neighbours 1 C at 1.25 Å, 1 U at 2.39 Å
Volume 289.0 Å³ per formula unit, formation energy -1082 kJ/mol

Sn5C8N2Se10O
Space group P1 (No. 1), 26 atoms in the conventional cell
Cell: a = 8.625 Å, b = 8.815 Å, c = 9.698 Å, α = 72.00 °, β = 63.66 °, γ = 64.89 °
Sn ×1 at 0.4032 0.1585 0.4654; neighbours 4 Se at 2.76–3.41 Å
Sn ×1 at 0.4882 0.0694 0.1464; neighbours 3 Se at 2.56–2.79 Å
Sn ×1 at 0.9507 0.0526 0.8189; neighbours 1 O at 2.13 Å, 6 Se at 2.70–3.50 Å
Sn ×1 at 0.1850 0.8106 0.1104; neighbours 1 O at 2.11 Å, 4 Se at 2.69–3.60 Å
Sn ×1 at 0.9326 0.2541 0.0726; neighbours 1 O at 2.12 Å, 4 Se at 2.83–3.29 Å
C ×1 at 0.4746 0.5677 0.4181; neighbours 1 C at 1.31 Å, 1 N at 1.41 Å, 1 Se at 1.94 Å
C ×1 at 0.3260 0.7014 0.4543; neighbours 1 C at 1.31 Å, 1 Se at 1.71 Å
C ×1 at 0.8030 0.4403 0.4465; neighbours 1 N at 1.41 Å, 1 C at 1.42 Å, 1 Se at 1.75 Å
C ×1 at 0.6862 0.3469 0.5531; neighbours 1 N at 1.38 Å, 1 C at 1.42 Å, 1 Se at 1.75 Å
C ×1 at 0.6539 0.8015 0.6188; neighbours 1 C at 1.33 Å, 1 N at 1.49 Å, 1 Se at 1.86 Å
C ×1 at 0.5320 0.7384 0.7373; neighbours 1 C at 1.33 Å, 1 N at 1.48 Å, 1 Se at 1.84 Å
C ×1 at 0.7678 0.7088 0.8809; neighbours 1 C at 1.32 Å, 1 N at 1.51 Å, 1 Se at 1.87 Å
C ×1 at 0.8524 0.5778 0.8047; neighbours 1 C at 1.32 Å, 1 N at 1.47 Å, 1 Se at 1.86 Å
Se ×1 at 0.1221 0.8650 0.4870; neighbours 1 C at 1.71 Å, 2 Sn at 3.50–3.60 Å
Se ×1 at 0.4979 0.4367 0.2776; neighbours 1 C at 1.94 Å, 2 Sn at 2.76–3.29 Å
Se ×1 at 0.6284 0.1633 0.6494; neighbours 1 C at 1.75 Å, 2 Sn at 3.19–3.48 Å
Se ×1 at 0.0191 0.4580 0.3252; neighbours 1 C at 1.75 Å
Se ×1 at 0.7422 0.8976 0.4119; neighbours 1 C at 1.86 Å, 2 Sn at 2.79–3.57 Å
Se ×1 at 0.3176 0.6890 0.8309; neighbours 1 C at 1.84 Å, 2 Sn at 2.79–3.43 Å
Se ×1 at 0.7931 0.7971 0.0188; neighbours 1 C at 1.87 Å, 2 Sn at 2.79–2.87 Å
Se ×1 at 0.0567 0.3854 0.7522; neighbours 1 C at 1.86 Å, 3 Sn at 2.83–3.41 Å
Se ×1 at 0.6401 0.2936 0.9616; neighbours 3 Sn at 2.60–3.01 Å
Se ×1 at 0.3351 0.0567 0.9789; neighbours 3 Sn at 2.56–2.99 Å
N ×1 at 0.6117 0.5076 0.4832; neighbours 3 C at 1.38–1.41 Å
N ×1 at 0.7009 0.7113 0.7599; neighbours 4 C at 1.47–1.51 Å
O ×1 at 0.9794 0.0107 0.0361; neighbours 3 Sn at 2.11–2.13 Å
Volume 591.7 Å³ per formula unit, formation energy 1257 kJ/mol